## Relaxed crystal structure (computed, from a machine-learned potential, ±1.2 kcal/mol per atom)

MgN8
Space group I4/m (No. 87), 18 atoms in the conventional cell
Cell: a = 6.373 Å, c = 5.961 Å
Mg ×2 at 0.5000 0.5000 0.5000; neighbours 6 N at 2.06–2.43 Å
N ×4 at 0.0000 0.5000 0.5000; neighbours 2 N at 1.17 Å
N ×8 at 0.9596 0.6785 0.0000; neighbours 1 N at 1.17 Å, 1 Mg at 2.06 Å
N ×4 at 0.0000 0.0000 0.5918; neighbours 1 N at 1.09 Å, 1 Mg at 2.43 Å
Volume 121.1 Å³ per formula unit, formation energy 43 kcal/mol